# Crystal structures of Na3VS3O (calculated, ±7 meV/atom)

A) Pnma, 166.2 Å³ per formula unit, energy above the lowest 0 meV/atom; a = 5.855 Å, b = 9.596 Å, c = 11.832 Å
   Na (0.249, 0.456, 0.129): 1 O at 2.30 Å, 5 S at 2.82–3.18 Å
   Na (0.239, 0.750, 0.368): 1 O at 2.31 Å, 5 S at 2.80–3.01 Å
   V (0.344, 0.250, 0.453): 1 O at 1.66 Å, 3 S at 2.17–2.19 Å
   S (0.253, 0.750, 0.132): 1 V at 2.19 Å, 5 Na at 2.80–3.01 Å
   S (0.229, 0.059, 0.374): 1 V at 2.17 Å, 5 Na at 2.82–3.18 Å
   O (0.627, 0.250, 0.449): 1 V at 1.66 Å, 3 Na at 2.30 Å
B) Cmc2_1, 166.3 Å³ per formula unit, energy above the lowest 0 meV/atom; a = 9.605 Å, b = 11.841 Å, c = 5.848 Å
   Na (0.000, 0.618, 0.964): 1 O at 2.31 Å, 5 S at 2.80–3.02 Å
   Na (0.207, 0.880, 0.984): 1 O at 2.30 Å, 5 S at 2.81–3.19 Å
   V (0.000, 0.203, 0.884): 1 O at 1.66 Å, 3 S at 2.17–2.19 Å
   S (0.191, 0.124, 0.000): 1 V at 2.17 Å, 5 Na at 2.84–3.19 Å
   S (0.000, 0.618, 0.481): 1 V at 2.19 Å, 5 Na at 2.80–3.02 Å
   O (0.000, 0.801, 0.101): 1 V at 1.66 Å, 3 Na at 2.30 Å

---

# Relaxed crystal structures (±0.04 eV per atom)

### NaV3U4O20
Space group C2/c (No. 15), 112 atoms in the conventional cell
Cell: a = 10.237 Å, b = 10.238 Å, c = 17.771 Å, β = 106.44 °
Na ×4 at 0.5000 0.5000 0.0000
U ×8 at 0.7771 0.8743 0.8038
U ×8 at 0.6533 0.1271 0.0531
V ×4 at 0.5000 0.6249 0.7500
V ×8 at 0.5553 0.1232 0.8629
O ×8 at 0.9310 0.0268 0.8072
O ×8 at 0.6258 0.2778 0.3061
O ×8 at 0.8336 0.8792 0.9094
O ×8 at 0.7219 0.8733 0.6930
O ×8 at 0.6784 0.2130 0.9300
O ×8 at 0.4993 0.9660 0.4298
O ×8 at 0.5349 0.2545 0.0521
O ×8 at 0.7802 0.0093 0.0521
O ×8 at 0.4320 0.2203 0.8078
O ×8 at 0.6249 0.0272 0.8074
Volume 446.6 Å³ per formula unit, formation energy -80.36 eV per formula unit

---

### Na6V2U5O23
Space group P2_1/c (No. 14), 144 atoms in the conventional cell
Cell: a = 12.580 Å, b = 24.209 Å, c = 7.019 Å, β = 101.13 °
Na ×4 at 0.0218 0.4622 0.2692
Na ×4 at 0.4748 0.5322 0.7369
Na ×4 at 0.1134 0.2055 0.7667
Na ×4 at 0.3800 0.6805 0.7504
Na ×4 at 0.0774 0.3770 0.7821
Na ×4 at 0.5768 0.0990 0.2456
U ×4 at 0.8154 0.0732 0.0201
U ×4 at 0.3467 0.1480 0.5340
U ×4 at 0.7083 0.5892 0.4834
U ×4 at 0.8355 0.1397 0.5358
U ×4 at 0.7640 0.9922 0.4861
V ×4 at 0.1089 0.7053 0.4565
V ×4 at 0.5596 0.7989 0.9444
O ×4 at 0.0362 0.9370 0.9318
O ×4 at 0.2858 0.4196 0.1983
O ×4 at 0.5201 0.6153 0.8966
O ×4 at 0.0949 0.4673 0.9733
O ×4 at 0.6207 0.0164 0.4431
O ×4 at 0.2024 0.4861 0.4434
O ×4 at 0.5603 0.7288 0.9118
O ×4 at 0.6885 0.3524 0.9801
O ×4 at 0.8055 0.4328 0.8334
O ×4 at 0.7861 0.8175 0.5294
O ×4 at 0.0198 0.2816 0.5392
O ×4 at 0.6507 0.8258 0.1420
O ×4 at 0.8194 0.4419 0.2067
O ×4 at 0.1744 0.8393 0.1453
O ×4 at 0.5750 0.9473 0.9427
O ×4 at 0.3956 0.3395 0.7327
O ×4 at 0.4356 0.8173 0.9555
O ×4 at 0.1193 0.6615 0.2650
O ×4 at 0.8247 0.2655 0.0507
O ×4 at 0.2747 0.4236 0.8257
O ×4 at 0.9831 0.1345 0.6106
O ×4 at 0.3330 0.5829 0.5372
O ×4 at 0.8357 0.8721 0.0176
Volume 524.4 Å³ per formula unit, formation energy -104.56 eV per formula unit

---

### NaV6O13
Space group P1 (No. 1), 40 atoms in the conventional cell
Cell: a = 3.700 Å, b = 11.217 Å, c = 11.834 Å, α = 111.32 °, β = 90.26 °, γ = 99.42 °
Na ×1 at 0.1764 0.3506 0.7187
Na ×1 at 0.8254 0.6516 0.2850
V ×1 at 0.0975 0.1016 0.9602
V ×1 at 0.5672 0.1273 0.7728
V ×1 at 0.5704 0.1411 0.4819
V ×1 at 0.0675 0.1421 0.2860
V ×1 at 0.7742 0.5483 0.9241
V ×1 at 0.7551 0.5071 0.6073
V ×1 at 0.2463 0.4937 0.3989
V ×1 at 0.2279 0.4535 0.0795
V ×1 at 0.9325 0.8580 0.7133
V ×1 at 0.4297 0.8589 0.5175
V ×1 at 0.4329 0.8735 0.2274
V ×1 at 0.8969 0.8970 0.0394
O ×1 at 0.5678 0.1141 0.9385
O ×1 at 0.0464 0.0832 0.7841
O ×1 at 0.5464 0.0872 0.6034
O ×1 at 0.0597 0.1210 0.4439
O ×1 at 0.6454 0.2842 0.8138
O ×1 at 0.5459 0.0978 0.3013
O ×1 at 0.0397 0.0833 0.1080
O ×1 at 0.6517 0.3022 0.5486
O ×1 at 0.2497 0.4988 0.9326
O ×1 at 0.1491 0.3017 0.3280
O ×1 at 0.7513 0.5012 0.7554
O ×1 at 0.1509 0.2954 0.0272
O ×1 at 0.2499 0.4983 0.5710
O ×1 at 0.7513 0.5033 0.4226
O ×1 at 0.8528 0.7074 0.9730
O ×1 at 0.2493 0.4969 0.2356
O ×1 at 0.8513 0.6983 0.6722
O ×1 at 0.7496 0.4977 0.0690
O ×1 at 0.3484 0.6977 0.4490
O ×1 at 0.9618 0.9171 0.8916
O ×1 at 0.4540 0.9021 0.6979
O ×1 at 0.3549 0.7165 0.1862
O ×1 at 0.9401 0.8786 0.5552
O ×1 at 0.4537 0.9135 0.3963
O ×1 at 0.9530 0.9165 0.2154
O ×1 at 0.4326 0.8886 0.0622
Volume 225.1 Å³ per formula unit, formation energy -48.98 eV per formula unit

---

### NaV6O15
Space group P1 (No. 1), 44 atoms in the conventional cell
Cell: a = 7.204 Å, b = 7.864 Å, c = 10.007 Å, α = 109.03 °, β = 90.01 °, γ = 103.26 °
Na ×1 at 0.7510 0.0023 0.4046
Na ×1 at 0.2491 0.9983 0.5972
V ×1 at 0.5798 0.3231 0.9000
V ×1 at 0.0813 0.3215 0.8993
V ×1 at 0.6941 0.7748 0.8811
V ×1 at 0.1932 0.7743 0.8839
V ×1 at 0.1076 0.4265 0.5924
V ×1 at 0.6052 0.4247 0.5916
V ×1 at 0.8934 0.5771 0.4110
V ×1 at 0.3962 0.5806 0.4127
V ×1 at 0.8103 0.2405 0.1239
V ×1 at 0.3104 0.2422 0.1253
V ×1 at 0.9174 0.6740 0.0979
V ×1 at 0.4194 0.6735 0.0967
O ×1 at 0.3428 0.3742 0.9451
O ×1 at 0.8418 0.3651 0.9444
O ×1 at 0.0411 0.1237 0.7789
O ×1 at 0.5201 0.1253 0.7792
O ×1 at 0.9319 0.7269 0.9209
O ×1 at 0.4317 0.7276 0.9203
O ×1 at 0.6188 0.4722 0.7765
O ×1 at 0.1169 0.4710 0.7769
O ×1 at 0.6985 0.7876 0.7249
O ×1 at 0.1947 0.7843 0.7250
O ×1 at 0.5447 0.2034 0.5285
O ×1 at 0.0573 0.2052 0.5279
O ×1 at 0.8708 0.4839 0.5723
O ×1 at 0.3734 0.4925 0.5764
O ×1 at 0.1309 0.5202 0.4282
O ×1 at 0.6274 0.5129 0.4249
O ×1 at 0.9445 0.7984 0.4711
O ×1 at 0.4560 0.8018 0.4713
O ×1 at 0.3016 0.2097 0.2739
O ×1 at 0.8043 0.2134 0.2764
O ×1 at 0.8810 0.5233 0.2227
O ×1 at 0.3808 0.5240 0.2240
O ×1 at 0.0695 0.2632 0.0785
O ×1 at 0.5619 0.2629 0.0786
O ×1 at 0.7502 1.0000 0.9953
O ×1 at 0.2492 0.9980 0.9940
O ×1 at 0.9566 0.8724 0.2179
O ×1 at 0.4802 0.8718 0.2172
O ×1 at 0.6555 0.6211 0.0539
O ×1 at 0.1575 0.6304 0.0572
Volume 260.0 Å³ per formula unit, formation energy -52.57 eV per formula unit